Sc2O3 with oxides of the alkaline earth metals (calculated, machine-learned potential, ±3 kcal/mol)

element  reaction               energy per formula unit of product (kcal/mol)
Mg       MgO + Sc2O3 = MgSc2O4  7
Ca       CaO + Sc2O3 = CaSc2O4  -3
Sr       SrO + Sc2O3 = SrSc2O4  -7
Ba       BaO + Sc2O3 = BaSc2O4  -8

---

SiS2 with sulfides of the alkaline earth metals (±15 kJ/mol)

element  reaction                reaction energy per formula unit formed (kJ/mol)  change in volume (%)
Mg       2 MgS + SiS2 → Mg2SiS4  -34                                               0.4
Ca       2 CaS + SiS2 → Ca2SiS4  -28                                               7.1
Sr       2 SrS + SiS2 → Sr2SiS4  -61                                               -4.7
Ba       2 BaS + SiS2 → Ba2SiS4  -124                                              -8.7

---

SiSe2 with selenides of the alkaline earth metals (±0.2 eV)

element: Mg, Ca, Ba
reaction: 2 MgSe + SiSe2 = Mg2SiSe4, 2 CaSe + SiSe2 = Ca2SiSe4, 2 BaSe + SiSe2 = Ba2SiSe4
reaction energy per formula unit formed (eV): -0.23, 0.00, -0.90